Crystal structures (calculated, from a machine-learned potential, ±0.05 eV per atom)

NaNb4Si3P3O24
Space group P1 (No. 1), 105 atoms in the conventional cell
Cell: a = 8.717 Å, b = 8.726 Å, c = 22.185 Å, α = 89.70 °, β = 89.83 °, γ = 60.05 °
Na: neighbours 6 O at 2.42–2.68 Å
Nb: neighbours 6 O at 1.85–2.09 Å
Si: neighbours 4 O at 1.59–1.64 Å
P: neighbours 4 O at 1.50–1.55 Å
O: neighbours 0 to 1 P at 1.50–1.55 Å, 1 Nb at 1.85–2.09 Å, 0 to 1 Si at 1.59–1.64 Å, 0 to 1 Na at 2.42–2.68 Å
Volume 487.3 Å³ per formula unit, formation energy -98.47 eV per formula unit

---

ZrIn2
Space group I4_1/amd (No. 141), 24 atoms in the conventional cell, origin choice 2
Cell: a = 4.360 Å, c = 27.156 Å
Zr ×8 at 0.5000 0.2500 0.2022; neighbours 10 In at 3.01–3.17 Å, 7 Zr at 3.39–4.36 Å
In ×8 at 0.0000 0.7500 0.8756; neighbours 4 Zr at 3.01–3.03 Å, 8 In at 3.08–3.24 Å
In ×8 at 0.0000 0.7500 0.0371; neighbours 6 In at 2.97–3.24 Å, 6 Zr at 3.10–3.17 Å
Volume 64.5 Å³ per formula unit, formation energy -1.26 eV per formula unit
Same arrangement of atoms: HfGa2, PuSn2, PuPb2, TiAl2

Crystal structures (±1.2 kcal/mol per atom)

### MgGa
Space group P3m1 (No. 156), 6 atoms in the conventional cell
Cell: a = 3.152 Å, c = 13.742 Å
Mg ×1 at 0.6667 0.3333 0.8427
Mg ×1 at 0.0000 0.0000 0.6557
Mg ×1 at 0.6667 0.3333 0.1700
Ga ×1 at 0.0000 0.0000 0.0070
Ga ×1 at 0.6667 0.3333 0.4890
Ga ×1 at 0.0000 0.0000 0.3356
Volume 39.4 Å³ per formula unit, formation energy −2 kcal/mol

### La5Ir19P12
Space group P-62m (No. 189), 36 atoms in the conventional cell
Cell: a = 12.714 Å, c = 4.004 Å
La ×3 at 0.0000 0.8143 0.0000
La ×2 at 0.3333 0.6667 0.5000
P ×3 at 0.0000 0.1816 0.5000
P ×6 at 0.5186 0.6895 0.0000
P ×3 at 0.0000 0.6381 0.5000
Ir ×3 at 0.0000 0.2880 0.0000
Ir ×6 at 0.6209 0.8013 0.5000
Ir ×6 at 0.5087 0.8708 0.0000
Ir ×1 at 0.0000 0.0000 0.5000
Ir ×3 at 0.0000 0.4598 0.5000
Volume 560.5 Å³ per formula unit, formation energy −637 kcal/mol
Same arrangement of atoms: Dy5Co19P12, Lu5Co19P12, Ho5Ni19P12, Ce5Ru19P12

### Ba2CuUO6
Space group I4/mmm (No. 139), 20 atoms in the conventional cell
Cell: a = 7.187 Å, c = 7.979 Å
Ba ×4 at 0.0000 0.5000 0.5000
U ×2 at 0.0000 0.0000 0.0000
Cu ×2 at 0.5000 0.5000 0.0000
O ×8 at 0.8028 0.8028 0.0000
O ×4 at 0.0000 0.0000 0.2829
Volume 206.0 Å³ per formula unit, formation energy −554 kcal/mol